Relaxed crystal structures (computed, ±0.05 eV/atom)

### LiMg6W
Space group P-6m2 (No. 187), 8 atoms in the conventional cell
Cell: a = 6.093 Å, c = 4.913 Å
Li ×1 at 0.6667 0.3333 0.5000; neighbours 12 Mg at 3.02–3.05 Å
Mg ×3 at 0.1559 0.3119 0.5000; neighbours 8 Mg at 2.85–3.24 Å, 2 W at 2.96 Å, 2 Li at 3.05 Å
Mg ×3 at 0.5003 0.0007 0.0000; neighbours 2 Li at 3.02 Å, 8 Mg at 3.04–3.06 Å, 2 W at 3.05 Å
W ×1 at 0.0000 0.0000 0.0000; neighbours 12 Mg at 2.96–3.05 Å
Volume 158.0 Å³ per formula unit, formation energy 0.253 eV/atom
Same arrangement of atoms: NaMg6Ti, Mg6CdIn, SrMg6Ti

### FeNb3Se8S2
Space group Pm (No. 6), 14 atoms in the conventional cell
Cell: a = 9.121 Å, b = 3.455 Å, c = 9.960 Å, β = 112.82 °
Nb ×1 at 0.2752 0.0000 0.3626; neighbours 8 Se at 2.61–2.72 Å
Nb ×1 at 0.7253 0.5000 0.6283; neighbours 8 Se at 2.62–2.75 Å
Nb ×1 at 0.5444 0.0000 0.9197; neighbours 3 S at 2.29–2.42 Å, 3 Se at 2.66–2.75 Å, 2 Fe at 2.83 Å
Fe ×1 at 0.4536 0.5000 0.0989; neighbours 3 S at 2.27–2.33 Å, 3 Se at 2.44–2.46 Å, 2 Nb at 2.83 Å
Se ×1 at 0.0375 0.5000 0.2464; neighbours 1 Se at 2.34 Å, 2 Nb at 2.66 Å
Se ×1 at 0.9620 0.0000 0.7457; neighbours 1 Se at 2.33 Å, 2 Nb at 2.66 Å
Se ×1 at 0.4865 0.5000 0.3542; neighbours 1 Fe at 2.44 Å, 3 Nb at 2.61–2.75 Å
Se ×1 at 0.5108 0.0000 0.6328; neighbours 4 Nb at 2.62–2.75 Å
Se ×1 at 0.1649 0.5000 0.5002; neighbours 1 Se at 2.34 Å, 2 Nb at 2.64 Å
Se ×1 at 0.8379 0.0000 0.4920; neighbours 1 Se at 2.33 Å, 2 Nb at 2.64 Å
Se ×1 at 0.2561 0.0000 0.0854; neighbours 2 Fe at 2.46 Å, 1 Nb at 2.70 Å
Se ×1 at 0.7633 0.5000 0.9139; neighbours 3 Nb at 2.66–2.73 Å
S ×1 at 0.6391 0.0000 0.1686; neighbours 1 Nb at 2.29 Å, 2 Fe at 2.33 Å
S ×1 at 0.3434 0.5000 0.8513; neighbours 1 Fe at 2.27 Å, 2 Nb at 2.42 Å
Volume 289.3 Å³ per formula unit, formation energy −0.768 eV/atom

### MgCoSn2V3P6O24
Space group P1 (No. 1), 37 atoms in the conventional cell
Cell: a = 8.294 Å, b = 8.360 Å, c = 9.008 Å, α = 90.28 °, β = 117.22 °, γ = 119.13 °
Mg ×1 at 0.4140 0.5847 0.6622; neighbours 5 O at 1.97–2.34 Å
V ×1 at 0.7008 0.3338 0.0561; neighbours 6 O at 1.82–2.01 Å
V ×1 at 0.3212 0.1571 0.4637; neighbours 6 O at 1.88–2.11 Å
V ×1 at 0.3000 0.6605 0.9463; neighbours 6 O at 1.93–2.08 Å
Co ×1 at 0.7162 0.8579 0.5554; neighbours 6 O at 2.00–2.31 Å
Sn ×1 at 0.0338 0.0167 0.0636; neighbours 3 O at 2.22–2.27 Å
Sn ×1 at 0.8913 0.5043 0.4748; neighbours 5 O at 2.30–2.47 Å
P ×1 at 0.4990 0.0361 0.2467; neighbours 4 O at 1.49–1.57 Å
P ×1 at 0.2078 0.4619 0.2560; neighbours 4 O at 1.49–1.57 Å
P ×1 at 0.7876 0.7453 0.2452; neighbours 4 O at 1.51–1.55 Å
P ×1 at 0.2282 0.2556 0.7562; neighbours 4 O at 1.48–1.57 Å
P ×1 at 0.7866 0.5269 0.7533; neighbours 4 O at 1.50–1.56 Å
P ×1 at 0.5167 0.9708 0.7614; neighbours 4 O at 1.50–1.56 Å
O ×1 at 0.2286 0.5198 0.1063; neighbours 1 P at 1.49 Å, 1 V at 1.98 Å
O ×1 at 0.5967 0.7279 0.0862; neighbours 1 P at 1.51 Å, 1 V at 1.94 Å
O ×1 at 0.3655 0.8942 0.0694; neighbours 1 P at 1.51 Å, 1 V at 1.93 Å
O ×1 at 0.3275 0.0301 0.2822; neighbours 1 P at 1.57 Å, 1 V at 1.98 Å, 1 Sn at 2.27 Å
O ×1 at 0.6594 0.0121 0.3933; neighbours 1 P at 1.49 Å, 1 Co at 2.00 Å
O ×1 at 0.6208 0.2430 0.2308; neighbours 1 P at 1.57 Å, 1 V at 1.99 Å, 1 Sn at 2.30 Å
O ×1 at 0.2321 0.2867 0.2755; neighbours 1 P at 1.57 Å, 1 V at 2.06 Å, 1 Sn at 2.22 Å
O ×1 at 0.9792 0.3885 0.2195; neighbours 1 P at 1.54 Å, 1 V at 1.89 Å
O ×1 at 0.2912 0.3000 0.6146; neighbours 1 P at 1.57 Å, 1 V at 1.98 Å, 1 Mg at 2.03 Å
O ×1 at 0.8259 0.5934 0.2015; neighbours 1 P at 1.54 Å, 1 V at 2.01 Å, 1 Sn at 2.47 Å
O ×1 at 0.0391 0.0603 0.7080; neighbours 1 P at 1.48 Å, 1 Co at 2.03 Å
O ×1 at 0.6392 0.3726 0.5719; neighbours 1 P at 1.56 Å, 1 V at 2.04 Å, 1 Sn at 2.41 Å
O ×1 at 0.3738 0.6165 0.4324; neighbours 1 P at 1.53 Å, 1 Mg at 1.98 Å, 1 Co at 2.21 Å
O ×1 at 0.9880 0.9465 0.2899; neighbours 1 P at 1.55 Å, 1 V at 2.11 Å, 1 Sn at 2.27 Å
O ×1 at 0.2104 0.4253 0.7878; neighbours 1 P at 1.53 Å, 1 V at 2.01 Å, 1 Mg at 2.34 Å
O ×1 at 0.7686 0.7119 0.4066; neighbours 1 P at 1.54 Å, 1 Co at 2.12 Å, 1 Sn at 2.36 Å
O ×1 at 0.0133 0.6239 0.7819; neighbours 1 P at 1.53 Å, 1 V at 2.00 Å, 1 Sn at 2.47 Å
O ×1 at 0.7177 0.6686 0.7410; neighbours 1 P at 1.53 Å, 1 Mg at 2.00 Å, 1 Co at 2.31 Å
O ×1 at 0.3736 0.7632 0.7616; neighbours 1 P at 1.56 Å, 1 Mg at 1.97 Å, 1 V at 2.08 Å
O ×1 at 0.3626 0.0132 0.6199; neighbours 1 P at 1.53 Å, 1 V at 1.88 Å
O ×1 at 0.6791 0.9770 0.7252; neighbours 1 P at 1.50 Å, 1 Co at 2.03 Å
O ×1 at 0.6300 0.0981 0.9453; neighbours 1 P at 1.53 Å, 1 V at 1.88 Å
O ×1 at 0.4296 0.2882 0.9257; neighbours 1 P at 1.55 Å, 1 V at 1.82 Å
O ×1 at 0.7780 0.4385 0.8967; neighbours 1 P at 1.50 Å, 1 V at 1.88 Å
Volume 463.9 Å³ per formula unit, formation energy −2.411 eV/atom

### Zr5Sb3Se
Space group P6_3/mcm (No. 193), 18 atoms in the conventional cell
Cell: a = 8.491 Å, c = 6.034 Å
Zr ×6 at 0.7360 0.0000 0.7500; neighbours 2 Se at 2.70 Å, 5 Sb at 2.90–3.21 Å, 4 Zr at 3.51 Å
Zr ×4 at 0.3333 0.6667 0.0000; neighbours 6 Sb at 3.02 Å, 8 Zr at 3.02–3.51 Å
Sb ×6 at 0.3939 0.0000 0.7500; neighbours 9 Zr at 2.90–3.21 Å
Se ×2 at 0.0000 0.0000 0.0000; neighbours 6 Zr at 2.70 Å
Volume 188.4 Å³ per formula unit, formation energy −1.015 eV/atom
Same arrangement of atoms: La5Sn3Br, Ta5Si3N, Sm5Sb3H, La5Sn3I

### Mn6O7F5
Space group P1 (No. 1), 36 atoms in the conventional cell
Cell: a = 4.519 Å, b = 5.543 Å, c = 14.940 Å, α = 90.70 °, β = 90.68 °, γ = 92.34 °
Mn ×1 at 0.0096 0.8461 0.5932; neighbours 3 O at 1.86–1.97 Å, 3 F at 2.08–2.13 Å
Mn ×1 at 0.9983 0.1648 0.7578; neighbours 4 O at 1.85–2.03 Å, 2 F at 1.91–2.16 Å
Mn ×1 at 0.9862 0.8557 0.9200; neighbours 3 O at 1.89–1.93 Å, 3 F at 1.99–2.12 Å
Mn ×1 at 0.0419 0.8247 0.2495; neighbours 3 O at 2.04–2.16 Å, 3 F at 2.06–2.21 Å
Mn ×1 at 0.0075 0.1710 0.4226; neighbours 3 O at 2.04–2.07 Å, 3 F at 2.15–2.24 Å
Mn ×1 at 0.0631 0.1522 0.0842; neighbours 3 O at 1.79–1.82 Å, 3 F at 1.95–2.02 Å
Mn ×1 at 0.5162 0.6097 0.4116; neighbours 3 O at 1.79–1.84 Å, 3 F at 1.94–1.98 Å, 1 Mn at 2.80 Å
Mn ×1 at 0.5044 0.6512 0.0760; neighbours 4 O at 1.87–2.08 Å, 2 F at 1.98–2.28 Å
Mn ×1 at 0.4772 0.6367 0.7411; neighbours 4 O at 1.79–1.96 Å, 2 F at 1.94–1.99 Å, 1 Mn at 2.81 Å
Mn ×1 at 0.4927 0.3553 0.9134; neighbours 4 O at 1.90–1.96 Å, 2 F at 2.10–2.14 Å
Mn ×1 at 0.4769 0.3474 0.5853; neighbours 4 O at 1.87–1.96 Å, 2 F at 2.07–2.17 Å, 1 Mn at 2.81 Å
Mn ×1 at 0.5117 0.3641 0.2466; neighbours 4 O at 1.82–1.89 Å, 2 F at 1.99 Å, 1 Mn at 2.80 Å
O ×1 at 0.2153 0.8865 0.7025; neighbours 3 Mn at 1.88–2.03 Å
O ×1 at 0.2234 0.9047 0.0255; neighbours 3 Mn at 1.80–2.08 Å
O ×1 at 0.1966 0.1239 0.8652; neighbours 3 Mn at 1.85–1.94 Å
O ×1 at 0.2209 0.1008 0.5401; neighbours 3 Mn at 1.86–2.04 Å
O ×1 at 0.2711 0.1246 0.1864; neighbours 3 Mn at 1.79–2.16 Å
O ×1 at 0.2462 0.4074 0.6876; neighbours 3 Mn at 1.79–2.03 Å
O ×1 at 0.2847 0.3907 0.3460; neighbours 3 Mn at 1.82–2.07 Å
O ×1 at 0.3324 0.6047 0.1883; neighbours 3 Mn at 1.82–2.04 Å
O ×1 at 0.2775 0.3846 0.0261; neighbours 3 Mn at 1.82–1.96 Å
O ×1 at 0.7170 0.6256 0.9691; neighbours 3 Mn at 1.88–1.95 Å
O ×1 at 0.6971 0.3909 0.8037; neighbours 3 Mn at 1.90–2.01 Å
O ×1 at 0.6971 0.6249 0.6399; neighbours 3 Mn at 1.82–1.97 Å
O ×1 at 0.6885 0.3800 0.4747; neighbours 3 Mn at 1.79–2.04 Å
O ×1 at 0.7463 0.5934 0.3139; neighbours 3 Mn at 1.81–2.07 Å
F ×1 at 0.2774 0.8760 0.3672; neighbours 3 Mn at 1.98–2.24 Å
F ×1 at 0.2398 0.6222 0.8487; neighbours 3 Mn at 1.94–2.14 Å
F ×1 at 0.2355 0.6079 0.5087; neighbours 3 Mn at 1.94–2.17 Å
F ×1 at 0.7910 0.3772 0.1450; neighbours 3 Mn at 1.99–2.28 Å
F ×1 at 0.7240 0.8750 0.8125; neighbours 3 Mn at 1.99–2.16 Å
F ×1 at 0.7595 0.8570 0.4759; neighbours 3 Mn at 1.96–2.19 Å
F ×1 at 0.7559 0.1211 0.6524; neighbours 3 Mn at 1.91–2.13 Å
F ×1 at 0.7687 0.1357 0.9876; neighbours 3 Mn at 1.95–2.12 Å
F ×1 at 0.7860 0.8916 0.1326; neighbours 3 Mn at 1.98–2.13 Å
F ×1 at 0.7625 0.1147 0.2993; neighbours 3 Mn at 1.99–2.21 Å
Volume 186.9 Å³ per formula unit, formation energy −2.213 eV/atom

### V2MnCo3Ga2
Space group Pn-3m (No. 224), 16 atoms in the conventional cell, origin choice 2
Cell: a = 5.749 Å
Mn ×2 at 0.2500 0.2500 0.2500; neighbours 4 Ga at 2.49 Å, 4 V at 2.49 Å, 6 Co at 2.87 Å
V ×4 at 0.5000 0.5000 0.5000; neighbours 2 Mn at 2.49 Å, 6 Co at 2.49 Å, 6 Ga at 2.87 Å
Ga ×4 at 0.0000 0.0000 0.0000; neighbours 2 Mn at 2.49 Å, 6 Co at 2.49 Å, 6 V at 2.87 Å
Co ×6 at 0.7500 0.7500 0.2500; neighbours 4 Ga at 2.49 Å, 4 V at 2.49 Å, 4 Co at 2.87 Å, 2 Mn at 2.87 Å
Volume 95.0 Å³ per formula unit, formation energy −0.315 eV/atom

### BaSrPrTiO6
Space group P222 (No. 16), 40 atoms in the conventional cell
Cell: a = 8.250 Å, b = 8.265 Å, c = 8.274 Å
Ba ×1 at 0.5000 0.5000 0.5000; neighbours 12 O at 2.88–3.03 Å
Ba ×1 at 0.0000 0.0000 0.0000; neighbours 12 O at 2.87–2.97 Å
Ba ×1 at 0.0000 0.5000 0.5000; neighbours 12 O at 2.74–3.10 Å
Ba ×1 at 0.5000 0.0000 0.5000; neighbours 12 O at 2.75–3.24 Å
Sr ×1 at 0.0000 0.0000 0.5000; neighbours 12 O at 2.60–3.23 Å
Sr ×1 at 0.5000 0.0000 0.0000; neighbours 12 O at 2.62–3.20 Å
Sr ×1 at 0.0000 0.5000 0.0000; neighbours 12 O at 2.64–3.25 Å
Sr ×1 at 0.5000 0.5000 0.0000; neighbours 12 O at 2.61–3.11 Å
Pr ×4 at 0.2497 0.2497 0.2482; neighbours 6 O at 2.18–2.22 Å
Ti ×4 at 0.7512 0.7500 0.7532; neighbours 6 O at 1.96–1.98 Å
O ×4 at 0.7306 0.7609 0.5152; neighbours 1 Ti at 1.98 Å, 1 Pr at 2.22 Å, 3 Ba at 2.75–3.10 Å, 1 Sr at 2.98 Å
O ×4 at 0.5140 0.7242 0.7777; neighbours 1 Ti at 1.98 Å, 1 Pr at 2.20 Å, 2 Sr at 2.61–2.93 Å, 2 Ba at 2.95–3.24 Å
O ×4 at 0.7747 0.5138 0.7423; neighbours 1 Ti at 1.96 Å, 1 Pr at 2.19 Å, 2 Ba at 2.74–3.03 Å, 2 Sr at 2.83–3.11 Å
O ×4 at 0.7799 0.7316 0.9871; neighbours 1 Ti at 1.96 Å, 1 Pr at 2.18 Å, 3 Sr at 2.64–3.20 Å, 1 Ba at 2.87 Å
O ×4 at 0.9859 0.7814 0.7256; neighbours 1 Ti at 1.97 Å, 1 Pr at 2.20 Å, 2 Sr at 2.60–3.25 Å, 2 Ba at 2.90–2.98 Å
O ×4 at 0.7211 0.9857 0.7728; neighbours 1 Ti at 1.97 Å, 1 Pr at 2.20 Å, 2 Sr at 2.62–3.23 Å, 2 Ba at 2.90–2.97 Å
Volume 141.1 Å³ per formula unit, formation energy −3.308 eV/atom

### Li3Mn3O8
Space group P4_332 (No. 212), 56 atoms in the conventional cell
Cell: a = 8.090 Å
Li ×8 at 0.5019 0.5019 0.5019; neighbours 4 O at 1.92 Å
Li ×4 at 0.6250 0.3750 0.8750; neighbours 6 O at 2.09 Å
Mn ×12 at 0.6236 0.6264 0.1250; neighbours 6 O at 1.83–1.93 Å
O ×24 at 0.5993 0.6311 0.8929; neighbours 2 Mn at 1.83–1.89 Å, 2 Li at 1.93–2.09 Å
O ×8 at 0.6147 0.1147 0.3853; neighbours 1 Li at 1.92 Å, 3 Mn at 1.93 Å
Volume 132.3 Å³ per formula unit, formation energy −1.963 eV/atom